Relaxed crystal structures (computed, ±1.2 kcal/mol per atom)

Na3HfTaGe3O12
Space group Cc (No. 9), 240 atoms in the conventional cell
Cell: a = 15.993 Å, b = 9.246 Å, c = 22.292 Å, β = 90.75 °
Na ×4 at 0.5039 0.4779 0.4978
Na ×4 at 0.6677 0.0054 0.1707
Na ×4 at 0.3344 0.0025 0.8347
Na ×4 at 0.3149 0.6919 0.7589
Na ×4 at 0.4993 0.1272 0.7574
Na ×4 at 0.3404 0.6867 0.4167
Na ×4 at 0.1729 0.1381 0.4118
Na ×4 at 0.5173 0.1907 0.0788
Na ×4 at 0.8315 0.1292 0.0859
Hf ×4 at 0.9993 0.9999 0.6398
Hf ×4 at 0.6668 0.9976 0.3131
Hf ×4 at 0.3343 0.0031 0.9776
Ta ×4 at 0.5020 0.5020 0.3543
Ta ×4 at 0.6664 0.9947 0.0259
Ta ×4 at 0.3339 0.9997 0.6892
Ge ×4 at 0.3562 0.3515 0.7480
Ge ×4 at 0.1468 0.8600 0.7513
Ge ×4 at 0.5008 0.7879 0.7446
Ge ×4 at 0.5200 0.8503 0.4170
Ge ×4 at 0.8141 0.8533 0.4176
Ge ×4 at 0.6636 0.2893 0.4191
Ge ×4 at 0.1869 0.8579 0.0782
Ge ×4 at 0.4821 0.8629 0.0899
Ge ×4 at 0.3287 0.2941 0.0803
O ×4 at 0.8960 0.9205 0.6822
O ×4 at 0.5816 0.4088 0.6935
O ×4 at 0.5044 0.7018 0.6766
O ×4 at 0.1052 0.0711 0.3180
O ×4 at 0.4312 0.6335 0.3069
O ×4 at 0.4832 0.3458 0.2999
O ×4 at 0.5630 0.9194 0.3530
O ×4 at 0.7440 0.8518 0.3576
O ×4 at 0.6940 0.1602 0.3681
O ×4 at 0.7633 0.0676 0.9801
O ×4 at 0.5823 0.1040 0.9803
O ×4 at 0.6538 0.8170 0.9848
O ×4 at 0.2334 0.9009 0.0119
O ×4 at 0.4206 0.9495 0.0373
O ×4 at 0.3198 0.2029 0.0139
O ×4 at 0.4391 0.0799 0.6584
O ×4 at 0.2576 0.0975 0.6373
O ×4 at 0.3318 0.8240 0.6423
O ×4 at 0.4789 0.3215 0.5805
O ×4 at 0.0881 0.0701 0.5790
O ×4 at 0.4185 0.6014 0.5760
O ×4 at 0.5236 0.6599 0.4170
O ×4 at 0.9020 0.9624 0.4067
O ×4 at 0.5687 0.3793 0.4105
O ×4 at 0.6515 0.8269 0.2499
O ×4 at 0.7676 0.0467 0.2585
O ×4 at 0.5875 0.1042 0.2538
O ×4 at 0.6799 0.1696 0.0830
O ×4 at 0.5795 0.9465 0.0869
O ×4 at 0.7457 0.9145 0.0879
O ×4 at 0.3422 0.8253 0.9224
O ×4 at 0.4164 0.1004 0.9175
O ×4 at 0.2432 0.0846 0.9147
O ×4 at 0.3414 0.1649 0.7480
O ×4 at 0.2492 0.9232 0.7462
O ×4 at 0.4107 0.8950 0.7509
Volume 274.7 Å³ per formula unit, formation energy -1156 kcal/mol

CuH18SiC7S3I
Space group P2_1/c (No. 14), 124 atoms in the conventional cell
Cell: a = 9.240 Å, b = 12.355 Å, c = 13.031 Å, β = 103.15 °
Cu ×4 at 0.9500 0.0146 0.0952
Si ×4 at 0.6763 0.1396 0.2285
H ×4 at 0.4155 0.1654 0.2422
H ×4 at 0.4620 0.2549 0.1481
H ×4 at 0.1843 0.2448 0.1202
H ×4 at 0.5331 0.9742 0.1664
H ×4 at 0.6764 0.8566 0.9868
H ×4 at 0.5251 0.2826 0.2832
H ×4 at 0.8146 0.1696 0.4115
H ×4 at 0.8194 0.0529 0.5935
H ×4 at 0.6991 0.9415 0.5944
H ×4 at 0.8639 0.0439 0.3628
H ×4 at 0.7787 0.7546 0.0701
H ×4 at 0.0103 0.2526 0.0264
H ×4 at 0.5967 0.0380 0.0624
H ×4 at 0.7574 0.2361 0.0866
H ×4 at 0.8502 0.9293 0.5312
H ×4 at 0.8102 0.3079 0.2084
H ×4 at 0.0565 0.3477 0.1337
H ×4 at 0.5960 0.7884 0.0820
C ×4 at 0.5027 0.2174 0.2252
C ×4 at 0.6278 0.0143 0.1455
C ×4 at 0.7708 0.0977 0.3661
C ×4 at 0.6981 0.8198 0.0647
C ×4 at 0.7661 0.9839 0.5484
C ×4 at 0.8043 0.2282 0.1714
C ×4 at 0.0669 0.2646 0.1085
S ×4 at 0.7789 0.9191 0.1619
S ×4 at 0.9897 0.1744 0.1906
S ×4 at 0.6417 0.0279 0.4282
I ×4 at 0.2043 0.9270 0.0973
Volume 362.1 Å³ per formula unit, formation energy -130 kcal/mol

Tb2MoO6
Space group C2/c (No. 15), 72 atoms in the conventional cell
Cell: a = 16.334 Å, b = 11.038 Å, c = 5.357 Å, β = 108.06 °
Tb ×8 at 0.6696 0.1169 0.8824
Tb ×4 at 0.5000 0.3657 0.7500
Tb ×4 at 0.5000 0.8905 0.7500
Mo ×8 at 0.1543 0.8574 0.4381
O ×8 at 0.5917 0.9827 0.5793
O ×8 at 0.5734 0.2358 0.5835
O ×8 at 0.6053 0.2792 0.1312
O ×8 at 0.2345 0.0516 0.8625
O ×8 at 0.0799 0.0333 0.9855
O ×8 at 0.2290 0.7953 0.7386
Volume 114.8 Å³ per formula unit, formation energy -657 kcal/mol

* * *

Relaxed crystal structures (±0.03 eV per atom)

Ca10InNb5O24
Space group P1 (No. 1), 40 atoms in the conventional cell
Cell: a = 7.951 Å, b = 7.973 Å, c = 9.682 Å, α = 113.32 °, β = 113.08 °, γ = 92.23 °
Ca ×1 at 0.2449 0.7455 0.4937; neighbours 6 O at 2.25–2.32 Å
Ca ×1 at 0.9974 0.9992 0.9970; neighbours 6 O at 2.25–2.32 Å
Ca ×1 at 0.5824 0.1379 0.7375; neighbours 8 O at 2.34–2.90 Å
Ca ×1 at 0.0934 0.6435 0.7545; neighbours 8 O at 2.30–3.09 Å
Ca ×1 at 0.8902 0.8382 0.2539; neighbours 8 O at 2.28–3.11 Å
Ca ×1 at 0.4037 0.3397 0.2552; neighbours 8 O at 2.37–2.73 Å
Ca ×1 at 0.8895 0.3432 0.2338; neighbours 8 O at 2.27–3.02 Å
Ca ×1 at 0.4180 0.8652 0.2627; neighbours 8 O at 2.30–2.92 Å
Ca ×1 at 0.5921 0.6393 0.7273; neighbours 8 O at 2.32–2.98 Å
Ca ×1 at 0.1037 0.1631 0.7498; neighbours 8 O at 2.29–2.90 Å
Nb ×1 at 0.9874 0.5040 0.0015; neighbours 6 O at 1.92–2.22 Å
Nb ×1 at 0.5049 0.9834 0.0034; neighbours 6 O at 1.90–2.29 Å
Nb ×1 at 0.2381 0.2435 0.4943; neighbours 6 O at 1.87–2.26 Å
Nb ×1 at 0.7631 0.7538 0.5049; neighbours 6 O at 1.89–2.23 Å
Nb ×1 at 0.4839 0.4905 0.9968; neighbours 6 O at 1.90–2.15 Å
In ×1 at 0.7530 0.2505 0.5040; neighbours 6 O at 2.14–2.17 Å
O ×1 at 0.8523 0.3007 0.7616; neighbours 1 Nb at 2.03 Å, 1 In at 2.16 Å, 2 Ca at 2.34 Å
O ×1 at 0.3544 0.8139 0.7735; neighbours 1 Nb at 1.90 Å, 3 Ca at 2.31–2.47 Å
O ×1 at 0.0549 0.1019 0.2725; neighbours 1 Nb at 1.87 Å, 3 Ca at 2.30–2.44 Å
O ×1 at 0.5531 0.5929 0.2375; neighbours 2 Nb at 1.96–2.23 Å, 2 Ca at 2.40–2.43 Å
O ×1 at 0.6559 0.1835 0.2448; neighbours 1 Nb at 2.04 Å, 1 In at 2.14 Å, 2 Ca at 2.27–2.42 Å
O ×1 at 0.1412 0.7056 0.2205; neighbours 1 Nb at 1.92 Å, 3 Ca at 2.30–2.37 Å
O ×1 at 0.4452 0.4166 0.7670; neighbours 2 Nb at 1.95–2.26 Å, 2 Ca at 2.32–2.48 Å
O ×1 at 0.9546 0.8930 0.7255; neighbours 1 Nb at 1.89 Å, 3 Ca at 2.29–2.37 Å
O ×1 at 0.7738 0.9637 0.4442; neighbours 1 Nb at 1.99 Å, 1 In at 2.16 Å, 3 Ca at 2.28–2.83 Å
O ×1 at 0.2982 0.4604 0.4653; neighbours 1 Nb at 1.93 Å, 4 Ca at 2.26–2.98 Å
O ×1 at 0.2317 0.5227 0.9471; neighbours 2 Nb at 1.92–2.22 Å, 3 Ca at 2.35–2.92 Å
O ×1 at 0.7070 0.0493 0.9573; neighbours 1 Nb at 1.93 Å, 4 Ca at 2.27–2.98 Å
O ×1 at 0.7205 0.5285 0.5374; neighbours 1 Nb at 1.98 Å, 1 In at 2.15 Å, 3 Ca at 2.34–2.73 Å
O ×1 at 0.2384 0.0520 0.5708; neighbours 1 Nb at 1.94 Å, 4 Ca at 2.26–2.97 Å
O ×1 at 0.3004 0.9880 0.0639; neighbours 1 Nb at 1.93 Å, 4 Ca at 2.25–2.91 Å
O ×1 at 0.7701 0.4833 0.0472; neighbours 2 Nb at 1.96–2.14 Å, 3 Ca at 2.40–2.90 Å
O ×1 at 0.4671 0.1719 0.4626; neighbours 1 Nb at 2.03 Å, 1 In at 2.17 Å, 3 Ca at 2.34–2.73 Å
O ×1 at 0.9359 0.6561 0.4133; neighbours 1 Nb at 1.94 Å, 4 Ca at 2.25–3.09 Å
O ×1 at 0.9107 0.6844 0.9128; neighbours 1 Nb at 1.95 Å, 4 Ca at 2.29–3.11 Å
O ×1 at 0.4270 0.2383 0.9600; neighbours 2 Nb at 1.90–2.29 Å, 3 Ca at 2.43–2.76 Å
O ×1 at 0.0468 0.3353 0.5696; neighbours 1 Nb at 1.98 Å, 1 In at 2.17 Å, 3 Ca at 2.30–3.02 Å
O ×1 at 0.5513 0.8251 0.5505; neighbours 1 Nb at 1.95 Å, 4 Ca at 2.28–2.72 Å
O ×1 at 0.5789 0.7779 0.0561; neighbours 2 Nb at 1.95–2.15 Å, 3 Ca at 2.34–2.98 Å
O ×1 at 0.0849 0.3144 0.0687; neighbours 1 Nb at 1.95 Å, 4 Ca at 2.32–2.90 Å
Volume 504.7 Å³ per formula unit, formation energy -126.77 eV per formula unit

LiMg6GaO8
Space group P4/mmm (No. 123), 16 atoms in the conventional cell
Cell: a = 4.162 Å, c = 8.375 Å
Li ×1 at 0.5000 0.5000 0.0000; neighbours 6 O at 2.08–2.30 Å
Mg ×1 at 0.0000 0.0000 0.0000; neighbours 6 O at 2.08–2.12 Å
Mg ×1 at 0.0000 0.0000 0.5000; neighbours 6 O at 2.07–2.08 Å
Mg ×4 at 0.5000 0.0000 0.2383; neighbours 6 O at 2.00–2.19 Å
Ga ×1 at 0.5000 0.5000 0.5000; neighbours 6 O at 1.89–2.08 Å
O ×2 at 0.5000 0.5000 0.2741; neighbours 1 Ga at 1.89 Å, 4 Mg at 2.10 Å, 1 Li at 2.30 Å
O ×2 at 0.0000 0.0000 0.2533; neighbours 6 Mg at 2.07–2.12 Å
O ×2 at 0.5000 0.0000 0.0000; neighbours 4 Mg at 2.00–2.08 Å, 2 Li at 2.08 Å
O ×2 at 0.5000 0.0000 0.5000; neighbours 2 Ga at 2.08 Å, 4 Mg at 2.08–2.19 Å
Volume 145.1 Å³ per formula unit, formation energy -46.22 eV per formula unit

Li5V3P8O29
Space group P1 (No. 1), 90 atoms in the conventional cell
Cell: a = 9.599 Å, b = 9.608 Å, c = 13.826 Å, α = 88.12 °, β = 87.86 °, γ = 60.50 °
Li: neighbours 4 O at 1.79–2.24 Å
V: neighbours 6 O at 1.72–2.07 Å
P: neighbours 4 O at 1.46–1.65 Å
O: neighbours 1 to 2 P at 1.46–1.65 Å, 0 to 2 Li at 1.79–2.24 Å, 0 to 1 V at 1.72–2.07 Å
Volume 554.5 Å³ per formula unit, formation energy -111.22 eV per formula unit

LiTm2Cl2O2
Space group P4mm (No. 99), 7 atoms in the conventional cell
Cell: a = 3.913 Å, c = 7.488 Å
Li ×1 at 0.0000 0.0000 0.9072; neighbours 4 O at 2.03 Å, 1 Cl at 2.16 Å
Tm ×1 at 0.0000 0.0000 0.2268; neighbours 4 O at 2.70 Å, 5 Cl at 2.90–2.94 Å
Tm ×1 at 0.5000 0.5000 0.8573; neighbours 4 O at 2.16 Å, 5 Cl at 3.29–3.63 Å
Cl ×1 at 0.0000 0.0000 0.6193; neighbours 1 Li at 2.16 Å, 5 Tm at 2.94–3.29 Å
Cl ×1 at 0.5000 0.5000 0.3423; neighbours 5 Tm at 2.90–3.63 Å
O ×2 at 0.0000 0.5000 0.9786; neighbours 2 Li at 2.03 Å, 4 Tm at 2.16–2.70 Å
Volume 114.6 Å³ per formula unit, formation energy -18.86 eV per formula unit

Zn3V2O8
Space group Cmce (No. 64), 52 atoms in the conventional cell
Cell: a = 6.074 Å, b = 11.490 Å, c = 8.267 Å
V ×8 at 0.5000 0.3783 0.6219; neighbours 4 O at 1.69–1.80 Å
Zn ×8 at 0.2500 0.1355 0.7500; neighbours 6 O at 2.02–2.16 Å
Zn ×4 at 0.5000 0.0000 0.5000; neighbours 6 O at 2.02–2.15 Å
O ×16 at 0.7730 0.1186 0.4963; neighbours 1 V at 1.69 Å, 2 Zn at 2.11–2.15 Å
O ×8 at 0.5000 0.0020 0.7439; neighbours 1 V at 1.80 Å, 3 Zn at 2.02–2.16 Å
O ×8 at 0.0000 0.2505 0.7703; neighbours 1 V at 1.72 Å, 2 Zn at 2.02 Å
Volume 144.2 Å³ per formula unit, formation energy -27.74 eV per formula unit

KSO3
Space group P321 (No. 150), 30 atoms in the conventional cell
Cell: a = 9.660 Å, c = 6.233 Å
K ×3 at 0.6174 0.0000 0.0000; neighbours 8 O at 2.72–2.93 Å
K ×3 at 0.2939 0.0000 0.5000; neighbours 10 O at 2.74–3.45 Å
S ×2 at 0.0000 0.0000 0.8276; neighbours 3 O at 1.45 Å, 1 S at 2.15 Å
S ×2 at 0.3333 0.6667 0.7428; neighbours 3 O at 1.45 Å, 1 S at 2.13 Å
S ×2 at 0.3333 0.6667 0.4011; neighbours 3 O at 1.45 Å, 1 S at 2.13 Å
O ×6 at 0.1592 0.1250 0.7673; neighbours 1 S at 1.45 Å, 3 K at 2.74–3.21 Å
O ×6 at 0.2048 0.5088 0.8035; neighbours 1 S at 1.45 Å, 3 K at 2.77–2.93 Å
O ×6 at 0.1681 0.6114 0.3457; neighbours 1 S at 1.45 Å, 3 K at 2.72–3.45 Å
Volume 84.0 Å³ per formula unit, formation energy -9.27 eV per formula unit